## Crystal structures (calculated, ±0.7 kcal/mol per atom)

### ZnCoF5
Space group P2_1/c (No. 14), 28 atoms in the conventional cell
Cell: a = 5.160 Å, b = 9.691 Å, c = 7.324 Å, β = 111.90 °
Zn ×4; neighbours 5 F at 1.90–2.10 Å
Co ×4; neighbours 6 F at 1.83–2.01 Å
F ×4; neighbours 2 Zn at 2.00–2.10 Å, 1 Co at 2.01 Å
F ×4; neighbours 1 Co at 1.83 Å, 1 Zn at 2.00 Å
F ×4; neighbours 1 Co at 1.85 Å, 1 Zn at 1.92 Å
F ×4; neighbours 1 Co at 1.90 Å, 1 Zn at 1.90 Å
F ×4; neighbours 2 Co at 1.92 Å
Volume 85.0 Å³ per formula unit, formation energy -366 kcal/mol

---

### EuPS3
Space group P2_1/c (No. 14), 20 atoms in the conventional cell
Cell: a = 6.569 Å, b = 7.496 Å, c = 11.254 Å, β = 124.14 °
Eu ×4; neighbours 9 S at 3.02–3.75 Å
P ×4; neighbours 3 S at 2.01 Å, 1 P at 2.20 Å
S ×4; neighbours 1 P at 2.01 Å, 3 Eu at 3.02–3.75 Å
S ×4; neighbours 1 P at 2.02 Å, 3 Eu at 3.11–3.14 Å
S ×4; neighbours 1 P at 2.02 Å, 3 Eu at 3.02–3.16 Å
Volume 114.7 Å³ per formula unit, formation energy -153 kcal/mol

---

### LiNbF6
Space group R-3 (No. 148), 24 atoms in the conventional cell
Cell: a = 5.164 Å, c = 13.512 Å
Li ×3; neighbours 6 F at 1.99 Å
Nb ×3; neighbours 6 F at 1.89 Å
F ×18; neighbours 1 Nb at 1.89 Å, 1 Li at 1.99 Å
Volume 104.0 Å³ per formula unit, formation energy -600 kcal/mol